FeNiAl2 polymorphs (calculated, machine-learned potential, ±0.6 kcal/mol)

a) Fm-3m, 47.3 Å³ per formula unit, relative energy 1.8 kcal/mol
   Al: 4 Ni at 2.49 Å, 4 Fe at 2.49 Å, 6 Al at 2.87 Å
   Fe: 8 Al at 2.49 Å, 6 Ni at 2.87 Å
   Ni: 8 Al at 2.49 Å, 6 Fe at 2.87 Å

b) P4/mmm, 47.3 Å³ per formula unit, relative energy 0.0 kcal/mol
   Al: 4 Fe at 2.46 Å, 4 Ni at 2.51 Å, 6 Al at 2.73–2.91 Å
   Fe: 8 Al at 2.46 Å, 2 Ni at 2.82 Å, 4 Fe at 2.89 Å
   Ni: 8 Al at 2.51 Å, 2 Fe at 2.82 Å, 4 Ni at 2.89 Å